Relaxed crystal structures (calculated, from a machine-learned potential, ±4 kJ/mol per atom)

### UTe4Br5
Space group P-1 (No. 2), 40 atoms in the conventional cell
Cell: a = 8.983 Å, b = 11.910 Å, c = 13.630 Å, α = 81.79 °, β = 75.02 °, γ = 78.77 °
U ×2 at 0.4286 0.7123 0.2372
U ×2 at 0.8779 0.8067 0.3049
Te ×2 at 0.2784 0.3198 0.1156
Te ×2 at 0.1159 0.3958 0.3027
Te ×2 at 0.9634 0.2157 0.3822
Te ×2 at 0.7320 0.3505 0.3009
Te ×2 at 0.8515 0.3159 0.0923
Te ×2 at 0.1005 0.1572 0.1104
Te ×2 at 0.4963 0.2076 0.3655
Te ×2 at 0.5020 0.1448 0.1866
Br ×2 at 0.5143 0.5084 0.1361
Br ×2 at 0.3743 0.5753 0.4128
Br ×2 at 0.4680 0.8665 0.0688
Br ×2 at 0.8667 0.9700 0.1430
Br ×2 at 0.8795 0.6181 0.4386
Br ×2 at 0.7897 0.9395 0.4711
Br ×2 at 0.5368 0.8544 0.3527
Br ×2 at 0.1623 0.8814 0.3210
Br ×2 at 0.7696 0.6644 0.1860
Br ×2 at 0.1513 0.6751 0.1756
Volume 343.8 Å³ per formula unit, formation energy −838 kJ/mol

### ThBr2
Space group I4_1/a (No. 88), 24 atoms in the conventional cell, origin choice 2
Cell: a = 7.460 Å, c = 14.331 Å
Th ×8 at 0.0000 0.0000 0.5000
Br ×16 at 0.2182 0.9048 0.6614
Volume 99.7 Å³ per formula unit, formation energy −381 kJ/mol

---

Relaxed crystal structures (±0.04 eV/atom)

ThBr4
Space group I4_1/a (No. 88), 20 atoms in the conventional cell, origin choice 2
Cell: a = 6.713 Å, c = 13.580 Å
Th ×4 at 0.0000 0.2500 0.1250; neighbours 8 Br at 2.91–3.01 Å
Br ×16 at 0.2234 0.5886 0.0499; neighbours 2 Th at 2.91–3.01 Å
Volume 153.0 Å³ per formula unit, formation energy -1.962 eV/atom
Same arrangement of atoms: ThCl4

Th2Br5
Space group Im-3m (No. 229), 42 atoms in the conventional cell
Cell: a = 11.267 Å
Th ×12 at 0.5000 0.5000 0.2624; neighbours 5 Br at 2.90–2.96 Å
Br ×24 at 0.2569 0.0000 0.7431; neighbours 2 Th at 2.90 Å
Br ×6 at 0.0000 0.0000 0.5000; neighbours 2 Th at 2.96 Å
Volume 238.4 Å³ per formula unit, formation energy -1.647 eV/atom

ThBr2
Space group P-1 (No. 2), 12 atoms in the conventional cell
Cell: a = 3.656 Å, b = 5.941 Å, c = 17.004 Å, α = 84.11 °, β = 89.94 °, γ = 89.98 °
Th ×2 at 0.7553 0.7819 0.8079; neighbours 6 Br at 2.92–3.07 Å
Th ×2 at 0.7439 0.7794 0.3079; neighbours 6 Br at 2.92–3.07 Å
Br ×2 at 0.7455 0.2317 0.0576; neighbours 2 Th at 2.92 Å
Br ×2 at 0.7566 0.2331 0.5576; neighbours 2 Th at 2.92 Å
Br ×2 at 0.2560 0.7269 0.6663; neighbours 4 Th at 2.99–3.07 Å
Br ×2 at 0.7558 0.2758 0.8337; neighbours 4 Th at 2.99–3.07 Å
Volume 91.8 Å³ per formula unit, formation energy -1.557 eV/atom

TiBr4
Space group P2_1/c (No. 14), 20 atoms in the conventional cell
Cell: a = 10.041 Å, b = 6.734 Å, c = 10.059 Å, β = 101.91 °
Ti ×4 at 0.2506 0.5789 0.1316; neighbours 4 Br at 2.31 Å
Br ×4 at 0.4355 0.5778 0.3122; neighbours 1 Ti at 2.31 Å
Br ×4 at 0.1884 0.9037 0.0731; neighbours 1 Ti at 2.32 Å
Br ×4 at 0.0718 0.4142 0.1965; neighbours 1 Ti at 2.32 Å
Br ×4 at 0.3102 0.4173 0.9494; neighbours 1 Ti at 2.31 Å
Volume 166.4 Å³ per formula unit, formation energy -1.256 eV/atom